## Crystal structures (calculated, from a machine-learned potential, ±0.07 eV/atom)

Ca2MgWO6
Space group Fm-3m (No. 225), 40 atoms in the conventional cell
Cell: a = 7.759 Å
Ca ×8 at 0.2500 0.7500 0.7500
Mg ×4 at 0.0000 0.0000 0.0000
W ×4 at 0.5000 0.0000 0.0000
O ×24 at 0.7557 0.0000 0.5000
Volume 116.8 Å³ per formula unit, formation energy -2.936 eV/atom

La6Sm2Cr5V3O24
Space group P1 (No. 1), 40 atoms in the conventional cell
Cell: a = 7.741 Å, b = 7.750 Å, c = 7.784 Å, α = 89.48 °, β = 90.00 °, γ = 89.95 °
La ×1 at 0.7491 0.2750 0.7620
La ×1 at 0.7495 0.7644 0.7701
La ×1 at 0.7494 0.2641 0.2736
La ×1 at 0.7499 0.7699 0.2677
La ×1 at 0.2505 0.2359 0.2293
La ×1 at 0.2509 0.7309 0.2354
Sm ×1 at 0.2501 0.2179 0.7295
Sm ×1 at 0.2508 0.7303 0.7216
V ×1 at 0.0017 0.0005 0.9979
V ×1 at 0.0023 0.5013 0.9976
V ×1 at 0.4984 0.0007 0.9979
Cr ×1 at 0.0020 0.9987 0.5014
Cr ×1 at 0.0024 0.4988 0.5024
Cr ×1 at 0.4979 0.5016 0.9976
Cr ×1 at 0.4980 0.9987 0.5014
Cr ×1 at 0.4975 0.4987 0.5024
O ×1 at 0.7496 0.0322 0.9559
O ×1 at 0.7473 0.4535 0.0279
O ×1 at 0.7500 0.9606 0.5322
O ×1 at 0.7498 0.5256 0.4622
O ×1 at 0.2505 0.9728 0.0442
O ×1 at 0.2528 0.5574 0.9669
O ×1 at 0.2500 0.0434 0.4702
O ×1 at 0.2501 0.4675 0.5525
O ×1 at 0.0496 0.9594 0.7472
O ×1 at 0.9642 0.5394 0.7484
O ×1 at 0.9615 0.0356 0.2526
O ×1 at 0.0378 0.4655 0.2515
O ×1 at 0.4506 0.9593 0.7468
O ×1 at 0.5365 0.5404 0.7495
O ×1 at 0.5384 0.0358 0.2530
O ×1 at 0.4610 0.4649 0.2504
O ×1 at 0.0455 0.2517 0.9578
O ×1 at 0.9592 0.7506 0.0354
O ×1 at 0.9682 0.2487 0.5407
O ×1 at 0.0409 0.7485 0.4668
O ×1 at 0.4539 0.2523 0.9554
O ×1 at 0.5415 0.7504 0.0374
O ×1 at 0.5314 0.2487 0.5402
O ×1 at 0.4597 0.7485 0.4671
Volume 466.9 Å³ per formula unit, formation energy -3.198 eV/atom

Na2CoU2H8C12O28
Space group P-1 (No. 2), 53 atoms in the conventional cell
Cell: a = 6.414 Å, b = 7.794 Å, c = 12.732 Å, α = 76.18 °, β = 85.26 °, γ = 68.61 °
Na ×2 at 0.7502 0.8338 0.7869
U ×2 at 0.7645 0.3363 0.8027
Co ×1 at 0.5000 0.0000 0.5000
H ×2 at 0.9182 0.8516 0.5756
H ×2 at 0.8157 0.0561 0.5988
H ×2 at 0.7526 0.9878 0.3177
H ×2 at 0.6556 0.1996 0.3280
C ×2 at 0.3106 0.2457 0.7724
C ×2 at 0.2180 0.4532 0.7790
C ×2 at 0.8067 0.3860 0.5404
C ×2 at 0.6984 0.5894 0.5572
C ×2 at 0.5251 0.5916 0.9788
C ×2 at 0.9736 0.9301 0.9745
O ×2 at 0.1684 0.1716 0.7680
O ×2 at 0.0105 0.5245 0.7886
O ×2 at 0.3575 0.5320 0.7743
O ×2 at 0.5185 0.1672 0.7713
O ×2 at 0.8269 0.2610 0.6291
O ×2 at 0.6814 0.5999 0.6553
O ×2 at 0.6362 0.7242 0.4778
O ×2 at 0.8638 0.3568 0.4503
O ×2 at 0.6327 0.6014 0.8922
O ×2 at 0.4560 0.7148 0.0331
O ×2 at 0.8905 0.9948 0.8809
O ×2 at 0.0165 0.7656 0.0291
O ×2 at 0.7821 0.9433 0.5986
O ×2 at 0.6964 0.0700 0.3686
Volume 575.5 Å³ per formula unit, formation energy -1.582 eV/atom

NaNi2O4
Space group Pnma (No. 62), 28 atoms in the conventional cell
Cell: a = 8.605 Å, b = 2.790 Å, c = 10.801 Å
Na ×4 at 0.7442 0.7500 0.6701
Ni ×4 at 0.5689 0.7500 0.8937
Ni ×4 at 0.5851 0.7500 0.4084
O ×4 at 0.5348 0.2500 0.3019
O ×4 at 0.5724 0.7500 0.0802
O ×4 at 0.6165 0.2500 0.5238
O ×4 at 0.7058 0.2500 0.8509
Volume 64.8 Å³ per formula unit, formation energy -1.197 eV/atom